# Crystal structure (calculated, ±0.7 kcal/mol per atom)

MgLaSe3
Space group P-1 (No. 2), 10 atoms in the conventional cell
Cell: a = 5.932 Å, b = 7.201 Å, c = 7.455 Å, α = 62.30 °, β = 82.79 °, γ = 67.33 °
La ×2 at 0.2149 0.8396 0.8091; neighbours 7 Se at 2.98–3.29 Å
Mg ×2 at 0.3333 0.3324 0.4962; neighbours 6 Se at 2.66–2.76 Å
Se ×2 at 0.9784 0.6871 0.2099; neighbours 2 Mg at 2.67–2.72 Å, 2 La at 3.03–3.09 Å
Se ×2 at 0.5220 0.6108 0.2052; neighbours 2 Mg at 2.66–2.73 Å, 2 La at 3.04 Å
Se ×2 at 0.7268 0.9258 0.6533; neighbours 2 Mg at 2.71–2.76 Å, 3 La at 2.98–3.29 Å
Volume 129.8 Å³ per formula unit, formation energy −177 kcal/mol